# BaMg14Co polymorphs (computed, machine-learned potential, ±10 kJ/mol)

1) P-6m2, 380.9 Å³ per formula unit, energy above the lowest 36.8 kJ/mol
   Ba: 12 Mg at 3.25–3.43 Å
   Mg: 10 to 12 Mg at 3.00–3.44 Å, 0 to 2 Co at 2.94–3.25 Å, 0 to 2 Ba at 3.25–3.43 Å
   Co: 12 Mg at 2.94–3.25 Å
2) Amm2, 380.0 Å³ per formula unit, energy above the lowest 0.0 kJ/mol
   Ba: 2 Co at 3.17 Å, 14 Mg at 3.30–4.02 Å
   Mg: 8 to 12 Mg at 3.01–3.51 Å, 0 to 1 Co at 2.72–3.16 Å, 0 to 2 Ba at 3.30–4.02 Å
   Co: 8 Mg at 2.72–3.16 Å, 2 Ba at 3.17 Å

---

# BaMg14Cr polymorphs

a) P-6m2, 390.6 Å³ per formula unit, energy above the lowest 9.9 kJ/mol; a = 6.562 Å, c = 10.474 Å
   Ba: 12 Mg at 3.28–3.41 Å
   Mg: 10 to 12 Mg at 3.07–3.44 Å, 0 to 2 Ba at 3.28–3.41 Å, 0 to 2 Cr at 3.07–3.28 Å
   Cr: 12 Mg at 3.07–3.28 Å

b) Amm2, 389.1 Å³ per formula unit, energy above the lowest 0.0 kJ/mol; a = 10.523 Å, b = 6.360 Å, c = 11.626 Å
   Ba: 2 Cr at 3.20 Å, 14 Mg at 3.28–4.28 Å
   Mg: 8 to 12 Mg at 3.05–3.47 Å, 0 to 1 Cr at 3.02–3.27 Å, 0 to 2 Ba at 3.28–4.28 Å
   Cr: 8 Mg at 3.02–3.27 Å, 2 Ba at 3.20 Å

---

# BaMg14CrO16 polymorphs (±5 kcal/mol)

1) Pm, 368.8 Å³ per formula unit, energy above the lowest 0.0 kcal/mol
   Ba: 5 O at 2.46–2.85 Å
   Mg: 5 to 6 O at 1.98–2.33 Å
   Cr: 5 O at 1.98–2.43 Å
   O: 3 to 6 Mg at 1.98–2.33 Å, 0 to 2 Ba at 2.46–2.85 Å, 0 to 2 Cr at 1.98–2.43 Å
2) Pmm2, 347.6 Å³ per formula unit, energy above the lowest 23.3 kcal/mol
   Ba: 6 O at 2.42–3.58 Å
   Mg: 5 to 6 O at 1.99–2.48 Å
   Cr: 5 O at 2.01–2.18 Å
   O: 3 to 6 Mg at 1.99–2.48 Å, 0 to 2 Ba at 2.42–3.58 Å, 0 to 2 Cr at 2.01–2.18 Å

---

# BaMg14Cu polymorphs (±10 kJ/mol)

a) Amm2, 386.9 Å³ per formula unit, energy above the lowest 0.0 kJ/mol; a = 10.429 Å, b = 6.209 Å, c = 11.949 Å
   Ba: 2 Cu at 3.20 Å, 14 Mg at 3.29–4.06 Å
   Mg: 7 to 12 Mg at 3.01–3.52 Å, 0 to 1 Cu at 2.71–3.17 Å, 0 to 2 Ba at 3.29–4.06 Å
   Cu: 8 Mg at 2.71–3.17 Å, 2 Ba at 3.20 Å
b) P-6m2, 385.2 Å³ per formula unit, energy above the lowest 33.5 kJ/mol; a = 6.522 Å, c = 10.455 Å
   Ba: 12 Mg at 3.26–3.43 Å
   Mg: 10 to 12 Mg at 3.04–3.43 Å, 0 to 2 Cu at 2.99–3.26 Å, 0 to 2 Ba at 3.26–3.43 Å
   Cu: 12 Mg at 2.99–3.26 Å

---

# BaMg14Fe polymorphs (±7 meV/atom)

A) P-6m2, 384.6 Å³ per formula unit, relative energy 15 meV/atom; a = 6.526 Å, c = 10.429 Å
   Ba: 12 Mg at 3.26–3.42 Å
   Mg: 10 to 12 Mg at 3.03–3.42 Å, 0 to 2 Fe at 2.99–3.26 Å, 0 to 2 Ba at 3.26–3.42 Å
   Fe: 12 Mg at 2.99–3.26 Å
B) Amm2, 383.6 Å³ per formula unit, relative energy 0 meV/atom; a = 10.473 Å, b = 6.269 Å, c = 11.685 Å
   Ba: 2 Fe at 3.19 Å, 14 Mg at 3.28–4.14 Å
   Mg: 8 to 12 Mg at 3.02–3.51 Å, 0 to 1 Fe at 2.83–3.19 Å, 0 to 2 Ba at 3.28–4.14 Å
   Fe: 8 Mg at 2.83–3.19 Å, 2 Ba at 3.19 Å

---

# BaMg14FeO16 polymorphs (±5 kcal/mol)

A) P1, 368.8 Å³ per formula unit, relative energy 0.0 kcal/mol; a = 4.125 Å, b = 8.232 Å, c = 10.863 Å, α = 91.0 °, β = 90.2 °, γ = 90.0 °
   Ba: 5 O at 2.46–2.84 Å
   Mg: 5 to 6 O at 1.99–2.35 Å
   Fe: 5 O at 1.96–2.55 Å
   O: 3 to 6 Mg at 1.99–2.35 Å, 0 to 2 Fe at 1.96–2.55 Å, 0 to 2 Ba at 2.46–2.84 Å

B) Pmm2, 346.1 Å³ per formula unit, relative energy 16.9 kcal/mol; a = 4.152 Å, b = 8.120 Å, c = 10.264 Å
   Ba: 6 O at 2.41–3.48 Å
   Mg: 5 to 6 O at 1.98–2.45 Å
   Fe: 5 O at 2.01–2.08 Å
   O: 0 to 2 Fe at 2.01–2.08 Å, 3 to 6 Mg at 1.98–2.45 Å, 0 to 2 Ba at 2.41–3.48 Å